Crystal structures (calculated, ±1.2 kcal/mol per atom)

In3Ga
Space group Fm-3m (No. 225), 16 atoms in the conventional cell
Cell: a = 7.268 Å
In ×8 at 0.7500 0.7500 0.7500; neighbours 4 Ga at 3.15 Å, 4 In at 3.15 Å
In ×4 at 0.0000 0.0000 0.0000; neighbours 8 In at 3.15 Å
Ga ×4 at 0.0000 0.5000 0.0000; neighbours 8 In at 3.15 Å
Volume 96.0 Å³ per formula unit, formation energy 5 kcal/mol
Same arrangement of atoms: Os3H, Sn3Bi

C14H42N2Si5
Space group Pbcn (No. 60), 252 atoms in the conventional cell
Cell: a = 14.687 Å, b = 12.265 Å, c = 12.762 Å
Si ×8 at 0.1407 0.8637 0.7835; neighbours 1 N at 1.76 Å, 3 C at 1.87 Å
Si ×8 at 0.0836 0.7251 0.9655; neighbours 1 N at 1.76 Å, 3 C at 1.87 Å
Si ×4 at 0.0000 0.6874 0.7500; neighbours 2 N at 1.75 Å, 2 C at 1.87 Å
H ×8 at 0.0433 0.5362 0.6271; neighbours 1 C at 1.09 Å
H ×8 at 0.1337 0.6310 0.6373; neighbours 1 C at 1.09 Å
H ×8 at 0.1098 0.5418 0.7417; neighbours 1 C at 1.09 Å
H ×8 at 0.0961 0.9006 0.0599; neighbours 1 C at 1.09 Å
H ×8 at 0.1570 0.7952 0.1212; neighbours 1 C at 1.09 Å
H ×8 at 0.2056 0.8653 0.0143; neighbours 1 C at 1.09 Å
H ×8 at 0.0664 0.9026 0.6103; neighbours 1 C at 1.09 Å
H ×8 at 0.1825 0.9403 0.6161; neighbours 1 C at 1.09 Å
H ×8 at 0.1524 0.8031 0.5965; neighbours 1 C at 1.09 Å
H ×8 at 0.1214 0.5314 0.9253; neighbours 1 C at 1.09 Å
H ×8 at 0.2203 0.6127 0.9293; neighbours 1 C at 1.09 Å
H ×8 at 0.1672 0.5716 0.0470; neighbours 1 C at 1.09 Å
H ×8 at 0.9344 0.6356 0.0170; neighbours 1 C at 1.09 Å
H ×8 at 0.0010 0.6788 0.1239; neighbours 1 C at 1.10 Å
H ×8 at 0.9378 0.7749 0.0521; neighbours 1 C at 1.09 Å
H ×8 at 0.0476 0.0274 0.8215; neighbours 1 C at 1.09 Å
H ×8 at 0.1295 0.0103 0.9212; neighbours 1 C at 1.09 Å
H ×8 at 0.1620 0.0617 0.7976; neighbours 1 C at 1.09 Å
H ×8 at 0.2832 0.8197 0.8884; neighbours 1 C at 1.09 Å
H ×8 at 0.2730 0.7409 0.7740; neighbours 1 C at 1.09 Å
H ×8 at 0.3074 0.8782 0.7657; neighbours 1 C at 1.09 Å
C ×8 at 0.0787 0.5916 0.6802; neighbours 3 H at 1.09 Å, 1 Si at 1.87 Å
C ×8 at 0.1422 0.8326 0.0452; neighbours 3 H at 1.09 Å, 1 Si at 1.87 Å
C ×8 at 0.1333 0.8774 0.6379; neighbours 3 H at 1.09 Å, 1 Si at 1.87 Å
C ×8 at 0.1546 0.5985 0.9667; neighbours 3 H at 1.09 Å, 1 Si at 1.87 Å
C ×8 at 0.9784 0.7007 0.0448; neighbours 3 H at 1.09 Å, 1 Si at 1.87 Å
C ×8 at 0.1178 0.0030 0.8372; neighbours 3 H at 1.09 Å, 1 Si at 1.87 Å
C ×8 at 0.2619 0.8221 0.8068; neighbours 3 H at 1.09 Å, 1 Si at 1.87 Å
N ×8 at 0.0651 0.7667 0.8355; neighbours 3 Si at 1.75 Å
Volume 574.7 Å³ per formula unit, formation energy -399 kcal/mol

FeH10N4S2O8
Space group P-1 (No. 2), 25 atoms in the conventional cell
Cell: a = 5.329 Å, b = 5.779 Å, c = 7.347 Å, α = 92.58 °, β = 105.27 °, γ = 99.01 °
Fe ×1 at 0.0000 0.0000 0.0000; neighbours 4 O at 2.09–2.15 Å, 2 N at 2.18 Å
H ×2 at 0.1259 0.9352 0.3812; neighbours 1 N at 1.02 Å
H ×2 at 0.4351 0.7722 0.2875; neighbours 1 N at 1.03 Å
H ×2 at 0.2768 0.5947 0.4129; neighbours 1 N at 1.04 Å
H ×2 at 0.8940 0.7209 0.2679; neighbours 1 N at 1.02 Å
H ×2 at 0.2061 0.5425 0.1751; neighbours 1 N at 1.02 Å
S ×2 at 0.6341 0.2488 0.2199; neighbours 4 O at 1.47 Å
N ×2 at 0.0654 0.8234 0.2605; neighbours 2 H at 1.02 Å, 1 N at 1.44 Å, 1 Fe at 2.18 Å
N ×2 at 0.2576 0.6700 0.2858; neighbours 3 H at 1.02 Å, 1 N at 1.44 Å
O ×2 at 0.8213 0.2688 0.1015; neighbours 1 S at 1.48 Å, 1 Fe at 2.15 Å
O ×2 at 0.3615 0.2293 0.0959; neighbours 1 S at 1.48 Å, 1 Fe at 2.09 Å
O ×2 at 0.6594 0.0436 0.3298; neighbours 1 S at 1.47 Å
O ×2 at 0.6945 0.4648 0.3492; neighbours 1 S at 1.47 Å
Volume 214.7 Å³ per formula unit, formation energy -514 kcal/mol

K3YSi3O10
Space group Pnma (No. 62), 68 atoms in the conventional cell
Cell: a = 13.204 Å, b = 12.601 Å, c = 5.881 Å
K ×4 at 0.6368 0.7500 0.5639; neighbours 11 O at 2.65–3.36 Å
K ×8 at 0.6398 0.9824 0.9243; neighbours 9 O at 2.69–3.48 Å
Y ×4 at 0.5266 0.2500 0.9193; neighbours 6 O at 2.22–2.31 Å
Si ×8 at 0.9154 0.9084 0.9163; neighbours 4 O at 1.59–1.68 Å
Si ×4 at 0.7387 0.2500 0.5838; neighbours 4 O at 1.59–1.66 Å
O ×8 at 0.5200 0.3794 0.6418; neighbours 1 Si at 1.62 Å, 1 Y at 2.31 Å, 2 K at 2.88–2.90 Å
O ×8 at 0.5315 0.3772 0.1826; neighbours 1 Si at 1.59 Å, 1 Y at 2.23 Å, 3 K at 2.70–3.12 Å
O ×8 at 0.6258 0.5343 0.4225; neighbours 1 Si at 1.68 Å, 4 K at 2.85–3.16 Å
O ×8 at 0.6976 0.3538 0.4374; neighbours 2 Si at 1.65 Å, 2 K at 2.69–3.36 Å
O ×4 at 0.6910 0.2500 0.8329; neighbours 1 Si at 1.59 Å, 1 Y at 2.23 Å, 3 K at 2.65–3.48 Å
O ×4 at 0.8591 0.2500 0.5631; neighbours 1 Si at 1.59 Å, 1 Y at 2.22 Å, 4 K at 2.94–3.04 Å
Volume 244.6 Å³ per formula unit, formation energy -1077 kcal/mol

SrCaDyMnO6
Space group F-43m (No. 216), 40 atoms in the conventional cell
Cell: a = 7.939 Å
Sr ×4 at 0.5000 0.5000 0.5000; neighbours 12 O at 2.81 Å
Ca ×4 at 0.0000 0.0000 0.0000; neighbours 12 O at 2.81 Å
Dy ×4 at 0.2500 0.7500 0.7500; neighbours 6 O at 2.09 Å
Mn ×4 at 0.2500 0.2500 0.7500; neighbours 6 O at 1.88 Å
O ×24 at 0.0136 0.2500 0.7500; neighbours 1 Mn at 1.88 Å, 1 Dy at 2.09 Å, 2 Sr at 2.81 Å, 2 Ca at 2.81 Å
Volume 125.1 Å³ per formula unit, formation energy -643 kcal/mol
Same arrangement of atoms: NaSrCeSbO6, NaLaHfSnO6, SrEuFeZrO6, KSrBiHfO6

TlSr2Ni2Eu2O9
Space group Imm2 (No. 44), 32 atoms in the conventional cell
Cell: a = 3.747 Å, b = 29.138 Å, c = 3.755 Å
Sr ×4 at 0.0000 0.5853 0.9897; neighbours 9 O at 2.50–2.73 Å
Eu ×4 at 0.0000 0.7030 0.9912; neighbours 9 O at 2.24–2.70 Å
Tl ×2 at 0.0000 0.0000 0.9253; neighbours 6 O at 2.09–3.04 Å
Ni ×4 at 0.5000 0.6478 0.4918; neighbours 6 O at 1.88–2.24 Å
O ×4 at 0.5000 0.7201 0.4920; neighbours 1 Ni at 2.11 Å, 5 Eu at 2.24–2.70 Å
O ×2 at 0.0000 0.5000 0.0614; neighbours 4 Tl at 2.32–3.04 Å, 2 Sr at 2.50 Å
O ×4 at 0.0000 0.6506 0.4907; neighbours 2 Ni at 1.88 Å, 2 Eu at 2.42 Å, 2 Sr at 2.67 Å
O ×4 at 0.5000 0.6505 0.9918; neighbours 2 Ni at 1.88 Å, 2 Eu at 2.42 Å, 2 Sr at 2.67 Å
O ×4 at 0.5000 0.5709 0.5073; neighbours 1 Tl at 2.09 Å, 1 Ni at 2.24 Å, 4 Sr at 2.64–2.73 Å
Volume 205.0 Å³ per formula unit, formation energy -860 kcal/mol

LiSbF4
Space group P2_13 (No. 198), 24 atoms in the conventional cell
Cell: a = 6.798 Å
Li ×4 at 0.1663 0.8337 0.3337; neighbours 4 F at 1.83 Å
Sb ×4 at 0.6499 0.8501 0.1499; neighbours 3 F at 1.96 Å
F ×12 at 0.9300 0.8752 0.2110; neighbours 1 Li at 1.83 Å, 1 Sb at 1.96 Å
F ×4 at 0.3221 0.6779 0.1779; neighbours 1 Li at 1.83 Å
Volume 78.6 Å³ per formula unit, formation energy -371 kcal/mol

EuIn2As2
Space group P6_3/mmc (No. 194), 10 atoms in the conventional cell
Cell: a = 4.197 Å, c = 17.826 Å
Eu ×2 at 0.0000 0.0000 0.5000; neighbours 6 As at 3.09 Å, 6 In at 3.92 Å, 6 Eu at 4.20 Å
In ×4 at 0.3333 0.6667 0.8273; neighbours 3 As at 2.69 Å, 1 In at 2.75 Å, 3 Eu at 3.92 Å
As ×4 at 0.6667 0.3333 0.6072; neighbours 3 In at 2.69 Å, 3 Eu at 3.09 Å
Volume 136.0 Å³ per formula unit, formation energy -86 kcal/mol
Same arrangement of atoms: SrIn2P2, CaIn2P2, SrIn2As2, CaGa2P2